Crystal structures (calculated, ±1.2 kcal/mol per atom)

KCa2Si8O24
Space group Pmma (No. 51), 70 atoms in the conventional cell
Cell: a = 22.656 Å, b = 7.043 Å, c = 6.500 Å
K ×2 at 0.7500 0.0000 0.0874; neighbours 10 O at 2.71–3.37 Å
Ca ×2 at 0.0000 0.0000 0.0000; neighbours 6 O at 2.24–2.82 Å
Ca ×2 at 0.0000 0.5000 0.0000; neighbours 6 O at 2.34–2.40 Å
Si ×4 at 0.8166 0.5000 0.9479; neighbours 4 O at 1.59–1.62 Å
Si ×8 at 0.8815 0.2192 0.2086; neighbours 4 O at 1.57–1.65 Å
Si ×4 at 0.9055 0.5000 0.5633; neighbours 4 O at 1.62 Å
O ×8 at 0.8241 0.3124 0.0899; neighbours 2 Si at 1.62–1.65 Å, 1 K at 2.77 Å
O ×4 at 0.9731 0.5000 0.6431; neighbours 1 Si at 1.62 Å, 1 Ca at 2.40 Å
O ×4 at 0.7023 0.0000 0.6710; neighbours 1 O at 1.27 Å, 1 K at 2.91 Å
O ×2 at 0.7500 0.5000 0.8575; neighbours 2 Si at 1.62 Å
O ×4 at 0.9825 0.0000 0.5711; neighbours 1 O at 1.22 Å, 1 Ca at 2.82 Å
O ×8 at 0.9395 0.2405 0.0771; neighbours 1 Si at 1.57 Å, 2 Ca at 2.24–2.34 Å
O ×4 at 0.8607 0.0000 0.2435; neighbours 2 Si at 1.63 Å, 1 K at 2.71 Å
O ×4 at 0.8639 0.5000 0.7669; neighbours 2 Si at 1.59–1.62 Å
O ×8 at 0.8867 0.3136 0.4340; neighbours 2 Si at 1.61 Å
O ×2 at 0.7500 0.0000 0.5695; neighbours 2 O at 1.27 Å, 2 K at 3.13–3.37 Å
Volume 518.6 Å³ per formula unit, formation energy -2096 kcal/mol

MgTm
Space group Pm-3m (No. 221), 2 atoms in the conventional cell
Cell: a = 3.734 Å
Tm ×1 at 0.0000 0.0000 0.0000; neighbours 8 Mg at 3.23 Å, 6 Tm at 3.73 Å
Mg ×1 at 0.5000 0.5000 0.5000; neighbours 8 Tm at 3.23 Å
Volume 52.1 Å³ per formula unit, formation energy -4 kcal/mol
Same arrangement of atoms: BaZn, SmCd, LiTl, PuSb

Li3Zn
Space group I4/mmm (No. 139), 8 atoms in the conventional cell
Cell: a = 4.342 Å, c = 7.067 Å
Li ×4 at 0.0000 0.5000 0.2500; neighbours 8 Li at 2.80–3.07 Å, 4 Zn at 2.80 Å
Li ×2 at 0.5000 0.5000 0.0000; neighbours 8 Li at 2.80 Å, 4 Zn at 3.07 Å
Zn ×2 at 0.0000 0.0000 0.0000; neighbours 12 Li at 2.80–3.07 Å
Volume 66.6 Å³ per formula unit, formation energy -6 kcal/mol